# Relaxed crystal structures (computed, ±3 kJ/mol per atom)

Na5In2Nb2Si3P3O24
Space group P1 (No. 1), 117 atoms in the conventional cell
Cell: a = 8.871 Å, b = 8.886 Å, c = 22.078 Å, α = 89.94 °, β = 89.47 °, γ = 60.26 °
Na: neighbours 5 to 8 O at 2.19–3.03 Å
Nb: neighbours 6 O at 1.87–2.12 Å
In: neighbours 6 O at 2.00–2.23 Å
Si: neighbours 4 O at 1.56–1.69 Å
P: neighbours 4 O at 1.49–1.59 Å
O: neighbours 0 to 1 P at 1.49–1.59 Å, 0 to 1 In at 2.00–2.23 Å, 0 to 3 Na at 2.19–3.03 Å, 0 to 1 Si at 1.56–1.69 Å, 0 to 1 Nb at 1.87–2.12 Å
Volume 503.7 Å³ per formula unit, formation energy −9851 kJ/mol

---

Na7In2Nb2Si5PO24
Space group P1 (No. 1), 123 atoms in the conventional cell
Cell: a = 9.002 Å, b = 9.003 Å, c = 21.871 Å, α = 89.57 °, β = 89.51 °, γ = 60.05 °
Na: neighbours 5 to 9 O at 2.20–3.05 Å
Nb: neighbours 6 O at 1.86–2.18 Å
In: neighbours 6 O at 2.02–2.25 Å
Si: neighbours 4 O at 1.57–1.70 Å
P: neighbours 4 O at 1.49–1.57 Å
O: neighbours 0 to 1 Si at 1.57–1.70 Å, 0 to 1 In at 2.02–2.25 Å, 0 to 3 Na at 2.20–3.05 Å, 0 to 1 Nb at 1.86–2.18 Å, 0 to 1 P at 1.49–1.57 Å
Volume 511.9 Å³ per formula unit, formation energy −10538 kJ/mol

---

Na4InNb3Si4P2O24
Space group P1 (No. 1), 114 atoms in the conventional cell
Cell: a = 8.835 Å, b = 8.840 Å, c = 22.191 Å, α = 90.23 °, β = 90.08 °, γ = 119.92 °
Na: neighbours 5 to 8 O at 2.26–3.04 Å
Nb: neighbours 6 O at 1.87–2.14 Å
In: neighbours 6 O at 2.03–2.30 Å
Si: neighbours 4 O at 1.57–1.68 Å
P: neighbours 4 O at 1.50–1.57 Å
O: neighbours 0 to 1 P at 1.50–1.57 Å, 0 to 1 In at 2.03–2.30 Å, 0 to 3 Na at 2.26–3.04 Å, 0 to 1 Si at 1.57–1.68 Å, 0 to 1 Nb at 1.87–2.14 Å
Volume 500.7 Å³ per formula unit, formation energy −10088 kJ/mol

---

Na6In2Nb2Si5SO24
Space group P1 (No. 1), 120 atoms in the conventional cell
Cell: a = 8.954 Å, b = 8.967 Å, c = 21.990 Å, α = 89.45 °, β = 89.41 °, γ = 60.25 °
Na: neighbours 5 to 8 O at 2.22–3.04 Å
Nb: neighbours 6 O at 1.85–2.31 Å
In: neighbours 6 O at 2.04–2.54 Å
Si: neighbours 4 O at 1.58–1.71 Å
S: neighbours 4 O at 1.44–1.50 Å
O: neighbours 0 to 1 Si at 1.58–1.71 Å, 0 to 1 In at 2.04–2.54 Å, 0 to 3 Na at 2.22–3.04 Å, 0 to 1 Nb at 1.85–2.31 Å, 0 to 1 S at 1.44–1.50 Å
Volume 511.0 Å³ per formula unit, formation energy −9950 kJ/mol

---

Na2In6Nb2Si3S9O48
Space group P1 (No. 1), 210 atoms in the conventional cell
Cell: a = 8.649 Å, b = 14.894 Å, c = 22.785 Å, α = 90.25 °, β = 90.24 °, γ = 90.01 °
Na: neighbours 6 to 7 O at 2.24–2.94 Å
Nb: neighbours 6 O at 1.78–2.17 Å
In: neighbours 6 O at 1.95–2.36 Å
Si: neighbours 4 O at 1.57–1.73 Å
S: neighbours 4 O at 1.44–1.53 Å
O: neighbours 0 to 1 S at 1.44–1.53 Å, 0 to 1 In at 1.95–2.36 Å, 0 to 1 Nb at 1.78–2.17 Å, 0 to 1 Si at 1.57–1.73 Å, 0 to 1 Na at 2.24–2.94 Å
Volume 978.3 Å³ per formula unit, formation energy −13417 kJ/mol

---

Na6In6Nb2Si5S7O48
Space group P1 (No. 1), 222 atoms in the conventional cell
Cell: a = 8.806 Å, b = 14.956 Å, c = 22.677 Å, α = 88.93 °, β = 89.82 °, γ = 89.73 °
Na: neighbours 4 to 8 O at 2.18–3.03 Å
Nb: neighbours 6 O at 1.79–2.37 Å
In: neighbours 6 to 7 O at 1.97–2.80 Å
Si: neighbours 4 O at 1.57–1.76 Å
S: neighbours 4 O at 1.42–1.55 Å
O: neighbours 0 to 1 Si at 1.57–1.76 Å, 0 to 2 In at 1.97–2.80 Å, 0 to 1 S at 1.42–1.55 Å, 0 to 3 Na at 2.18–3.03 Å, 0 to 1 Nb at 1.79–2.37 Å
Volume 995.4 Å³ per formula unit, formation energy −15300 kJ/mol